# Relaxed crystal structure (computed, machine-learned potential, ±0.03 eV/atom)

### KLuO3
Space group Pm-3m (No. 221), 5 atoms in the conventional cell
Cell: a = 4.376 Å
K ×1 at 0.5000 0.5000 0.5000; neighbours 12 O at 3.09 Å
Lu ×1 at 0.0000 0.0000 0.0000; neighbours 6 O at 2.19 Å
O ×3 at 0.0000 0.0000 0.5000; neighbours 2 Lu at 2.19 Å, 4 K at 3.09 Å
Volume 83.8 Å³ per formula unit, formation energy -2.003 eV/atom

---

# Relaxed crystal structure (±0.05 eV/atom)

KMg6Mn
Space group Cmmm (No. 65), 32 atoms in the conventional cell
Cell: a = 15.674 Å, b = 15.763 Å, c = 3.249 Å
K ×4 at 0.5000 0.7507 0.5000
Mg ×2 at 0.0000 0.0000 0.5000
Mg ×4 at 0.2500 0.2500 0.5000
Mg ×8 at 0.3548 0.6046 0.0000
Mg ×8 at 0.6459 0.8959 0.0000
Mg ×2 at 0.5000 0.0000 0.5000
Mn ×4 at 0.2489 0.0000 0.5000
Volume 200.7 Å³ per formula unit, formation energy 0.160 eV/atom